## Crystal structure (calculated, machine-learned potential, ±5 kJ/mol per atom)

### C4H11Cl2P
Space group Pbca (No. 61), 144 atoms in the conventional cell
Cell: a = 10.209 Å, b = 12.822 Å, c = 11.939 Å
P ×8 at 0.8033 0.8676 0.4022; neighbours 4 C at 1.77–1.81 Å
H ×8 at 0.8731 0.0386 0.3692; neighbours 1 C at 1.09 Å
H ×8 at 0.8448 0.9694 0.2395; neighbours 1 C at 1.09 Å
H ×8 at 0.9900 0.9458 0.3226; neighbours 1 C at 1.09 Å
H ×8 at 0.9886 0.8421 0.5160; neighbours 1 C at 1.09 Å
H ×8 at 0.8454 0.7773 0.5702; neighbours 1 C at 1.09 Å
H ×8 at 0.8642 0.9169 0.5840; neighbours 1 C at 1.09 Å
H ×8 at 0.5886 0.8405 0.4736; neighbours 1 C at 1.09 Å
H ×8 at 0.5865 0.9045 0.3409; neighbours 1 C at 1.09 Å
H ×8 at 0.6310 0.9754 0.4647; neighbours 1 C at 1.09 Å
H ×8 at 0.7494 0.6893 0.3762; neighbours 1 C at 1.09 Å
H ×8 at 0.7575 0.7593 0.2439; neighbours 1 C at 1.09 Å
C ×8 at 0.8025 0.7461 0.3256; neighbours 2 H at 1.09 Å, 1 Cl at 1.78 Å, 1 P at 1.81 Å
C ×8 at 0.8859 0.9656 0.3237; neighbours 3 H at 1.09 Å, 1 P at 1.78 Å
C ×8 at 0.8837 0.8485 0.5324; neighbours 3 H at 1.09 Å, 1 P at 1.77 Å
C ×8 at 0.6349 0.9002 0.4221; neighbours 3 H at 1.09 Å, 1 P at 1.78 Å
Cl ×8 at 0.9645 0.6983 0.3060; neighbours 1 C at 1.78 Å
Cl ×8 at 0.7143 0.6127 0.5757
Volume 195.4 Å³ per formula unit, formation energy -538 kJ/mol

* * *

## Crystal structures (±0.03 eV per atom)

### Li7Fe7SiO16
Space group P1 (No. 1), 31 atoms in the conventional cell
Cell: a = 5.015 Å, b = 5.520 Å, c = 12.611 Å, α = 89.87 °, β = 89.76 °, γ = 89.57 °
Li ×1 at 0.0086 0.0785 0.4377
Li ×1 at 0.5027 0.4168 0.6901
Li ×1 at 0.5080 0.4259 0.1857
Li ×1 at 0.0065 0.5809 0.3095
Li ×1 at 0.9910 0.5512 0.8160
Li ×1 at 0.5079 0.9125 0.5641
Li ×1 at 0.5170 0.9280 0.0605
Fe ×1 at 0.9959 0.0864 0.6885
Fe ×1 at 0.0051 0.0958 0.1847
Fe ×1 at 0.5022 0.4098 0.4364
Fe ×1 at 0.9983 0.5802 0.5638
Fe ×1 at 0.9873 0.5806 0.0593
Fe ×1 at 0.5194 0.9043 0.8152
Fe ×1 at 0.5104 0.9126 0.3105
Si ×1 at 0.9966 0.0894 0.9388
O ×1 at 0.6806 0.0479 0.9354
O ×1 at 0.6112 0.0844 0.4320
O ×1 at 0.6285 0.0807 0.6929
O ×1 at 0.6366 0.0866 0.1928
O ×1 at 0.1276 0.4227 0.4421
O ×1 at 0.0763 0.3699 0.9430
O ×1 at 0.1115 0.4020 0.6820
O ×1 at 0.1193 0.4113 0.1801
O ×1 at 0.6138 0.5900 0.3195
O ×1 at 0.6277 0.6075 0.7969
O ×1 at 0.6279 0.5705 0.5555
O ×1 at 0.6450 0.6174 0.0799
O ×1 at 0.1264 0.9601 0.8301
O ×1 at 0.1346 0.9240 0.3005
O ×1 at 0.1119 0.9031 0.5736
O ×1 at 0.1129 0.9386 0.0448
Volume 349.1 Å³ per formula unit, formation energy -61.58 eV per formula unit

### NaClO3
Space group P2_13 (No. 198), 20 atoms in the conventional cell
Cell: a = 6.501 Å
Na ×4 at 0.0695 0.0695 0.0695
Cl ×4 at 0.4155 0.4155 0.4155
O ×12 at 0.1993 0.4069 0.0021
Volume 68.7 Å³ per formula unit, formation energy -3.91 eV per formula unit

### Tl6TeO12
Space group R-3 (No. 148), 57 atoms in the conventional cell
Cell: a = 9.605 Å, c = 9.416 Å
Tl ×18 at 0.9560 0.7418 0.3501
Te ×3 at 0.6667 0.3333 0.3333
O ×18 at 0.9773 0.7762 0.6014
O ×18 at 0.5207 0.3711 0.4454
Volume 250.8 Å³ per formula unit, formation energy -18.17 eV per formula unit